Crystal structures (computed, ±0.05 eV/atom)

### LiMnCPO7
Space group P-1 (No. 2), 22 atoms in the conventional cell
Cell: a = 4.875 Å, b = 6.025 Å, c = 8.390 Å, α = 96.62 °, β = 95.70 °, γ = 93.76 °
Li ×2 at 0.7311 0.0623 0.2483; neighbours 4 O at 1.84–2.14 Å
Mn ×2 at 0.1858 0.7306 0.3323; neighbours 6 O at 1.85–1.95 Å, 1 C at 2.34 Å
P ×2 at 0.2721 0.2569 0.4281; neighbours 4 O at 1.52–1.54 Å
C ×2 at 0.2693 0.7638 0.0661; neighbours 3 O at 1.21–1.33 Å, 1 Mn at 2.34 Å
O ×2 at 0.6878 0.2150 0.0709; neighbours 1 C at 1.21 Å, 1 Li at 1.84 Å
O ×2 at 0.0302 0.7054 0.1161; neighbours 1 C at 1.32 Å, 1 Mn at 1.88 Å
O ×2 at 0.4577 0.7971 0.1939; neighbours 1 C at 1.33 Å, 1 Mn at 1.90 Å, 1 Li at 1.99 Å
O ×2 at 0.1086 0.0399 0.3440; neighbours 1 P at 1.54 Å, 1 Mn at 1.92 Å, 1 Li at 1.95 Å
O ×2 at 0.2489 0.4290 0.3080; neighbours 1 P at 1.53 Å, 1 Mn at 1.85 Å
O ×2 at 0.5791 0.2123 0.4630; neighbours 1 P at 1.54 Å, 1 Mn at 1.95 Å, 1 Li at 2.14 Å
O ×2 at 0.8489 0.6667 0.4164; neighbours 1 P at 1.52 Å, 1 Mn at 1.89 Å
Volume 121.4 Å³ per formula unit, formation energy -2.031 eV/atom

### BeFeRh2
Space group Fm-3m (No. 225), 16 atoms in the conventional cell
Cell: a = 5.762 Å
Be ×4 at 0.0000 0.0000 0.0000; neighbours 8 Rh at 2.50 Å, 6 Fe at 2.88 Å
Fe ×4 at 0.5000 0.5000 0.5000; neighbours 8 Rh at 2.50 Å, 6 Be at 2.88 Å
Rh ×8 at 0.2500 0.2500 0.7500; neighbours 4 Fe at 2.50 Å, 4 Be at 2.50 Å, 6 Rh at 2.88 Å
Volume 47.8 Å³ per formula unit, formation energy -0.347 eV/atom

### Ba2CaN2
Space group P-3m1 (No. 164), 5 atoms in the conventional cell
Cell: a = 3.784 Å, c = 9.860 Å
Ba ×2 at 0.6667 0.3333 0.2116; neighbours 3 N at 2.55 Å
Ca ×1 at 0.0000 0.0000 0.5000; neighbours 6 N at 2.67 Å
N ×2 at 0.6667 0.3333 0.6559; neighbours 3 Ba at 2.55 Å, 3 Ca at 2.67 Å
Volume 122.3 Å³ per formula unit, formation energy -0.522 eV/atom

### Sm5Rh4Sn10
Space group P4/mbm (No. 127), 38 atoms in the conventional cell
Cell: a = 13.880 Å, c = 4.541 Å
Sm ×2 at 0.0000 0.0000 0.0000; neighbours 12 Sn at 3.20–3.50 Å, 4 Rh at 3.44 Å, 2 Sm at 4.54 Å
Sm ×4 at 0.1769 0.6769 0.5000; neighbours 8 Sn at 3.10–3.28 Å, 4 Rh at 3.25 Å, 5 Sm at 4.09–4.54 Å
Sm ×4 at 0.3896 0.8896 0.5000; neighbours 10 Sn at 3.42–3.54 Å, 4 Rh at 3.58 Å, 6 Sm at 4.09–4.54 Å
Sn ×4 at 0.0697 0.5697 0.0000; neighbours 2 Rh at 2.62 Å, 1 Sn at 2.74 Å, 6 Sm at 3.10–3.42 Å
Sn ×8 at 0.1545 0.1990 0.0000; neighbours 2 Rh at 2.62–2.69 Å, 3 Sn at 2.88–3.20 Å, 5 Sm at 3.28–3.54 Å
Sn ×8 at 0.1623 0.0040 0.5000; neighbours 2 Rh at 2.57 Å, 4 Sn at 3.19 Å, 4 Sm at 3.20–3.53 Å
Rh ×8 at 0.2460 0.0281 0.0000; neighbours 5 Sn at 2.57–2.69 Å, 5 Sm at 3.25–3.58 Å
Volume 437.4 Å³ per formula unit, formation energy -0.848 eV/atom

### Ce2Te3
Space group I-42d (No. 122), 80 atoms in the conventional cell
Cell: a = 9.464 Å, c = 28.545 Å
Ce ×16 at 0.3706 0.2565 0.2903; neighbours 8 Te at 3.17–3.43 Å, 7 Ce at 4.35–4.53 Å
Ce ×8 at 0.0000 0.0000 0.3326; neighbours 8 Te at 3.18–3.37 Å, 8 Ce at 4.37–4.53 Å
Ce ×8 at 0.2500 0.6197 0.3750; neighbours 8 Te at 3.19–3.41 Å, 6 Ce at 4.35–4.48 Å
Te ×16 at 0.6733 0.0740 0.3173; neighbours 6 Ce at 3.20–3.43 Å
Te ×16 at 0.0746 0.3220 0.3524; neighbours 5 Ce at 3.17–3.37 Å
Te ×16 at 0.1765 0.5796 0.4844; neighbours 5 Ce at 3.17–3.36 Å
Volume 159.8 Å³ per formula unit, formation energy -1.753 eV/atom

### LiSr2O12
Space group P1 (No. 1), 15 atoms in the conventional cell
Cell: a = 5.230 Å, b = 5.650 Å, c = 7.454 Å, α = 92.68 °, β = 105.92 °, γ = 109.13 °
Sr ×1 at 0.0734 0.8001 0.2575; neighbours 12 O at 2.58–3.31 Å
Sr ×1 at 0.8922 0.1813 0.7236; neighbours 12 O at 2.52–3.23 Å
Li ×1 at 0.5081 0.5009 0.4905; neighbours 6 O at 2.03–2.28 Å
O ×1 at 0.0697 0.3699 0.0992; neighbours 1 O at 1.31 Å, 2 Sr at 2.64–2.73 Å
O ×1 at 0.7024 0.8382 0.4162; neighbours 1 O at 1.34 Å, 1 Li at 2.03 Å, 3 Sr at 2.59–3.11 Å
O ×1 at 0.9076 0.8092 0.8987; neighbours 1 O at 1.33 Å, 2 Sr at 2.54–2.58 Å
O ×1 at 0.3823 0.1259 0.5576; neighbours 1 O at 1.34 Å, 1 Li at 2.13 Å, 3 Sr at 2.52–3.23 Å
O ×1 at 0.2414 0.2870 0.2212; neighbours 1 O at 1.31 Å, 1 Li at 2.14 Å, 2 Sr at 2.65–3.31 Å
O ×1 at 0.6019 0.9045 0.2482; neighbours 1 O at 1.34 Å, 2 Sr at 2.65–2.70 Å
O ×1 at 0.8004 0.6108 0.7632; neighbours 1 O at 1.33 Å, 1 Li at 2.10 Å, 2 Sr at 2.64–3.14 Å
O ×1 at 0.3738 0.0926 0.7324; neighbours 1 O at 1.34 Å, 2 Sr at 2.61–2.71 Å
O ×1 at 0.1586 0.5294 0.5504; neighbours 1 O at 1.34 Å, 1 Li at 2.05 Å, 2 Sr at 2.63–2.74 Å
O ×1 at 0.5464 0.4232 0.0740; neighbours 1 O at 1.22 Å, 1 Sr at 2.79 Å
O ×1 at 0.8897 0.4340 0.4380; neighbours 1 O at 1.34 Å, 1 Li at 2.28 Å, 2 Sr at 2.58–2.62 Å
O ×1 at 0.3879 0.5055 0.9649; neighbours 1 O at 1.22 Å, 1 Sr at 2.71 Å
Volume 197.8 Å³ per formula unit, formation energy -0.962 eV/atom

### K3CoO2
Space group Pnma (No. 62), 24 atoms in the conventional cell
Cell: a = 11.815 Å, b = 7.203 Å, c = 5.991 Å
K ×4 at 0.4057 0.7500 0.7210; neighbours 2 O at 2.64–2.66 Å
K ×8 at 0.1393 0.9999 0.6640; neighbours 4 O at 2.68–2.76 Å
Co ×4 at 0.3823 0.2500 0.6750; neighbours 2 O at 1.75 Å
O ×4 at 0.7825 0.2500 0.0422; neighbours 1 Co at 1.76 Å, 5 K at 2.64–2.76 Å
O ×4 at 0.0259 0.7500 0.4045; neighbours 1 Co at 1.75 Å, 5 K at 2.66–2.73 Å
Volume 127.5 Å³ per formula unit, formation energy -1.251 eV/atom

### Ba
Space group Im-3m (No. 229), 2 atoms in the conventional cell
Cell: a = 4.962 Å
Ba ×2 at 0.5000 0.5000 0.5000; neighbours 14 Ba at 4.30–4.96 Å
Volume 61.1 Å³ per formula unit, formation energy 0.000 eV/atom